Relaxed crystal structures (computed, ±0.7 kcal/mol per atom)

PmEuO3
Space group Amm2 (No. 38), 10 atoms in the conventional cell
Cell: a = 3.701 Å, b = 4.324 Å, c = 11.651 Å
Pm ×2 at 0.0000 0.5000 0.4648
Eu ×2 at 0.5000 0.0000 0.6557
O ×2 at 0.0000 0.5000 0.2747
O ×2 at 0.5000 0.5000 0.5789
O ×2 at 0.0000 0.0000 0.5257
Volume 93.2 Å³ per formula unit, formation energy -399 kcal/mol

---

PrEu2SbO6
Space group Pn-3 (No. 201), 40 atoms in the conventional cell, origin choice 2
Cell: a = 8.382 Å
Pr ×4 at 0.5000 0.5000 0.5000
Eu ×2 at 0.2500 0.2500 0.2500
Eu ×6 at 0.7500 0.7500 0.2500
Sb ×4 at 0.0000 0.0000 0.0000
O ×24 at 0.9667 0.0401 0.2301
Volume 147.2 Å³ per formula unit, formation energy -669 kcal/mol


Relaxed crystal structure (±0.03 eV per atom)

PrEu2SbO6
Space group Fm-3m (No. 225), 40 atoms in the conventional cell
Cell: a = 8.439 Å
Pr ×4; neighbours 6 O at 2.26 Å
Eu ×8; neighbours 12 O at 2.99 Å
Sb ×4; neighbours 6 O at 1.96 Å
O ×24; neighbours 1 Sb at 1.96 Å, 1 Pr at 2.26 Å, 4 Eu at 2.99 Å
Volume 150.2 Å³ per formula unit, formation energy -28.46 eV per formula unit